Crystal structures of PtN2Cl4 (calculated, machine-learned potential, ±7 meV/atom)

a) P-1, 144.1 Å³ per formula unit, energy above the lowest 0 meV/atom
   Pt: 2 N at 1.98 Å, 4 Cl at 2.31–2.57 Å
   Pt: 2 N at 1.87 Å, 2 Cl at 2.30 Å
   N: 1 Cl at 1.57 Å, 1 Pt at 1.87 Å
   N: 1 Cl at 1.58 Å, 1 Pt at 1.98 Å
   Cl: 1 N at 1.58 Å, 1 Pt at 2.57 Å
   Cl: 1 Pt at 2.31 Å
   Cl: 1 Pt at 2.30 Å
   Cl: 1 N at 1.57 Å
b) P-1, 154.3 Å³ per formula unit, energy above the lowest 15 meV/atom
   Pt: 2 N at 1.94 Å, 4 Cl at 2.30–2.65 Å
   N: 1 Cl at 1.68 Å, 1 Pt at 1.94 Å
   N: 1 Cl at 1.68 Å, 1 Pt at 1.94 Å
   Cl: 1 Pt at 2.30 Å
   Cl: 1 Pt at 2.31 Å
   Cl: 1 N at 1.68 Å, 1 Pt at 2.63 Å
   Cl: 1 N at 1.68 Å, 1 Pt at 2.65 Å

* * *

Crystal structures of PtN2O6 (±6 kJ/mol)

A) P-1, 129.6 Å³ per formula unit, relative energy 258.4 kJ/mol
   Pt: 6 O at 1.96–2.01 Å
   N: 1 N at 1.25 Å, 1 O at 1.29 Å
   O: 0 to 1 N at 1.29 Å, 0 to 2 Pt at 1.96–2.01 Å, 0 to 1 O at 1.21 Å
B) P1, 116.3 Å³ per formula unit, relative energy 79.6 kJ/mol
   Pt: 6 O at 1.97–2.17 Å
   N: 2 O at 1.15–1.49 Å
   O: 0 to 1 O at 1.37 Å, 0 to 2 Pt at 1.97–2.17 Å, 0 to 1 N at 1.15–1.49 Å
C) R-3, 108.9 Å³ per formula unit, relative energy 0.0 kJ/mol
   Pt: 6 O at 2.24 Å
   N: 3 O at 1.25 Å
   O: 1 N at 1.25 Å, 1 Pt at 2.24 Å

* * *

Crystal structures of PtN3O4 (±1.2 kcal/mol)

a) P-1, 127.3 Å³ per formula unit, energy above the lowest 0.0 kcal/mol; a = 5.338 Å, b = 7.351 Å, c = 7.600 Å, α = 63.7 °, β = 87.7 °, γ = 73.3 °
   Pt (0.875, 0.380, 0.938): 2 N at 1.92–1.95 Å, 2 O at 1.94 Å
   N (0.969, 0.084, 0.987): 1 N at 1.11 Å, 1 Pt at 1.95 Å
   N (0.566, 0.453, 0.771): 1 O at 1.16 Å, 1 Pt at 1.92 Å
   N (0.200, 0.139, 0.530): 2 O at 1.19 Å
   O (0.813, 0.669, 0.901): 2 Pt at 1.94 Å
   O (0.469, 0.365, 0.713): 1 N at 1.16 Å
   O (0.018, 0.270, 0.544): 1 N at 1.20 Å
   O (0.256, 0.950, 0.594): 1 N at 1.19 Å
b) P-1, 114.2 Å³ per formula unit, energy above the lowest 3.3 kcal/mol; a = 5.642 Å, b = 6.413 Å, c = 6.798 Å, α = 71.0 °, β = 88.0 °, γ = 79.2 °
   Pt (0.251, 0.993, 0.513): 2 N at 1.91–1.98 Å, 2 O at 2.11–2.46 Å
   N (0.229, 0.010, 0.799): 1 O at 1.15 Å, 1 Pt at 1.98 Å
   N (0.315, 0.676, 0.575): 1 O at 1.15 Å, 1 Pt at 1.91 Å
   N (0.184, 0.384, 0.185): 2 O at 1.24–1.29 Å
   O (0.653, 0.480, 0.277): 1 N at 1.15 Å
   O (0.181, 0.346, 0.383): 1 N at 1.29 Å, 1 Pt at 2.11 Å
   O (0.223, 0.209, 0.140): 1 N at 1.24 Å, 1 Pt at 2.46 Å
   O (0.729, 0.141, 0.051): 1 N at 1.15 Å

* * *

Crystal structures of PtN4Cl5O (±7 kJ/mol)

a) P2_1/c, 248.6 Å³ per formula unit, relative energy 2.9 kJ/mol; a = 12.202 Å, b = 6.829 Å, c = 12.194 Å, β = 101.9 °
   Pt: 2 N at 1.81–1.90 Å, 3 Cl at 2.31–2.34 Å
   N: 0 to 1 Cl at 1.60–1.68 Å, 0 to 1 Pt at 1.81–1.90 Å, 0 to 1 O at 1.08 Å
   Cl: 0 to 1 Pt at 2.31–2.34 Å, 0 to 1 N at 1.60–1.68 Å
   O: 1 N at 1.08 Å
b) P2_1/c, 236.6 Å³ per formula unit, relative energy 0.0 kJ/mol; a = 12.101 Å, b = 6.819 Å, c = 11.574 Å, β = 97.7 °
   Pt: 2 N at 1.87–1.90 Å, 3 Cl at 2.28–2.36 Å
   N: 0 to 1 Cl at 1.65 Å, 0 to 1 Pt at 1.87–1.90 Å, 0 to 1 O at 1.10 Å
   Cl: 0 to 1 Pt at 2.28–2.36 Å, 0 to 1 N at 1.65 Å
   O: 1 N at 1.10 Å